# Crystal structures (computed, ±0.05 eV per atom)

### MgTm2S4
Space group P-1 (No. 2), 28 atoms in the conventional cell
Cell: a = 7.284 Å, b = 8.567 Å, c = 11.463 Å, α = 100.18 °, β = 96.36 °, γ = 91.07 °
Tm ×2 at 0.8592 0.2917 0.6555; neighbours 5 S at 2.53–2.88 Å
Tm ×2 at 0.7504 0.1266 0.9979; neighbours 6 S at 2.73–2.79 Å
Tm ×2 at 0.6331 0.4505 0.3377; neighbours 5 S at 2.52–2.96 Å
Tm ×2 at 0.6395 0.9729 0.3498; neighbours 5 S at 2.52–2.86 Å
Mg ×2 at 0.8631 0.7935 0.6858; neighbours 4 S at 2.36–2.47 Å
Mg ×2 at 0.7534 0.6086 0.9937; neighbours 5 S at 2.62–2.79 Å
S ×2 at 0.8920 0.3516 0.8828; neighbours 2 Tm at 2.55–2.76 Å, 2 Mg at 2.62–2.79 Å
S ×2 at 0.8903 0.8401 0.8962; neighbours 2 Mg at 2.36–2.67 Å, 2 Tm at 2.75–2.79 Å
S ×2 at 0.8426 0.2309 0.3990; neighbours 1 Mg at 2.45 Å, 3 Tm at 2.58–2.88 Å
S ×2 at 0.7991 0.7172 0.3645; neighbours 3 Tm at 2.52 Å
S ×2 at 0.7011 0.0080 0.6045; neighbours 1 Mg at 2.47 Å, 3 Tm at 2.59–2.86 Å
S ×2 at 0.6972 0.5413 0.6010; neighbours 1 Mg at 2.44 Å, 3 Tm at 2.58–2.96 Å
S ×2 at 0.5954 0.9257 0.1240; neighbours 3 Tm at 2.53–2.74 Å
S ×2 at 0.5945 0.3976 0.1096; neighbours 2 Tm at 2.56–2.77 Å, 2 Mg at 2.67–2.74 Å
Volume 174.8 Å³ per formula unit, formation energy -13.95 eV per formula unit

### Ho4Fe29Si5
Space group P-1 (No. 2), 38 atoms in the conventional cell
Cell: a = 6.372 Å, b = 6.384 Å, c = 12.745 Å, α = 83.25 °, β = 81.56 °, γ = 83.27 °
Ho ×2 at 0.3564 0.3281 0.6760; neighbours 17 Fe at 2.88–3.26 Å, 2 Si at 3.05–3.42 Å, 2 Ho at 3.83–4.75 Å
Ho ×2 at 0.3463 0.3390 0.1753; neighbours 18 Fe at 2.89–3.36 Å, 1 Si at 3.01 Å, 2 Ho at 3.83–4.75 Å
Fe ×2 at 0.3137 0.6838 0.0047; neighbours 9 Fe at 2.45–3.14 Å, 2 Si at 2.92–2.99 Å, 2 Ho at 2.92 Å
Fe ×2 at 0.3204 0.6764 0.5069; neighbours 2 Si at 2.46–2.75 Å, 8 Fe at 2.46–3.02 Å, 2 Ho at 2.88–2.92 Å
Fe ×2 at 0.9931 0.3127 0.8421; neighbours 9 Fe at 2.45–3.07 Å, 2 Ho at 2.90–2.93 Å, 2 Si at 2.90–2.99 Å
Fe ×2 at 0.9838 0.3272 0.3406; neighbours 2 Si at 2.44–2.76 Å, 8 Fe at 2.46–3.07 Å, 2 Ho at 2.89–2.91 Å
Fe ×2 at 0.7368 0.9971 0.6327; neighbours 8 Fe at 2.42–2.71 Å, 2 Si at 2.53 Å, 2 Ho at 3.05–3.09 Å
Fe ×2 at 0.7256 0.0029 0.1361; neighbours 8 Fe at 2.41–2.68 Å, 2 Si at 2.60 Å, 2 Ho at 3.03–3.06 Å
Fe ×2 at 0.6723 0.6624 0.5750; neighbours 2 Si at 2.34–2.64 Å, 7 Fe at 2.44–2.59 Å, 3 Ho at 3.14–3.22 Å
Fe ×2 at 0.6640 0.6629 0.0780; neighbours 8 Fe at 2.40–2.57 Å, 1 Si at 2.54 Å, 3 Ho at 3.09–3.24 Å
Fe ×2 at 0.1583 0.6574 0.8329; neighbours 8 Fe at 2.38–2.56 Å, 1 Si at 2.56 Å, 3 Ho at 3.10–3.23 Å
Fe ×2 at 0.1476 0.6677 0.3352; neighbours 2 Si at 2.36–2.62 Å, 7 Fe at 2.44–2.60 Å, 3 Ho at 3.13–3.23 Å
Fe ×2 at 0.6556 0.1507 0.8256; neighbours 8 Fe at 2.43–2.71 Å, 1 Si at 2.63 Å, 3 Ho at 2.93–3.26 Å
Fe ×2 at 0.6432 0.1617 0.3239; neighbours 8 Fe at 2.45–2.69 Å, 1 Si at 2.50 Å, 3 Ho at 2.91–3.26 Å
Fe ×2 at 0.0034 0.9941 0.7505; neighbours 8 Fe at 2.41–2.46 Å, 2 Si at 2.45–2.53 Å, 2 Ho at 3.22–3.25 Å
Fe ×1 at 0.5000 0.0000 0.5000; neighbours 8 Fe at 2.42–2.46 Å, 2 Si at 2.44 Å, 2 Ho at 3.21 Å
Fe ×1 at 0.5000 0.0000 0.0000; neighbours 8 Fe at 2.41–2.45 Å, 2 Si at 2.55 Å, 2 Ho at 3.26 Å
Fe ×1 at 0.0000 0.5000 0.0000; neighbours 8 Fe at 2.38–2.47 Å, 2 Si at 2.59 Å, 2 Ho at 3.36 Å
Si ×1 at 0.0000 0.5000 0.5000; neighbours 8 Fe at 2.34–2.46 Å, 2 Ho at 3.42 Å
Si ×2 at 0.1173 0.0621 0.5587; neighbours 9 Fe at 2.44–2.76 Å, 1 Si at 2.51 Å, 1 Ho at 3.05 Å
Si ×2 at 0.1025 0.0996 0.0515; neighbours 1 Si at 2.52 Å, 12 Fe at 2.53–2.99 Å, 1 Ho at 3.01 Å
Volume 506.6 Å³ per formula unit, formation energy -2.71 eV per formula unit

### Ba2HgGe
Space group Amm2 (No. 38), 8 atoms in the conventional cell
Cell: a = 3.952 Å, b = 8.470 Å, c = 7.683 Å
Ba ×4 at 0.0000 0.2827 0.1259; neighbours 4 Hg at 3.44–3.59 Å, 4 Ge at 3.45–3.57 Å, 6 Ba at 3.68–4.79 Å
Hg ×2 at 0.5000 0.5000 0.8183; neighbours 1 Ge at 2.99 Å, 8 Ba at 3.44–3.59 Å
Ge ×2 at 0.5000 0.5000 0.4291; neighbours 1 Hg at 2.99 Å, 8 Ba at 3.45–3.57 Å
Volume 128.6 Å³ per formula unit, formation energy -2.22 eV per formula unit

### SnV2P3O12
Space group P1 (No. 1), 36 atoms in the conventional cell
Cell: a = 8.301 Å, b = 8.320 Å, c = 8.923 Å, α = 62.53 °, β = 62.63 °, γ = 60.13 °
V ×1 at 0.8493 0.8465 0.4564; neighbours 6 O at 1.91–2.07 Å
V ×1 at 0.6468 0.6486 0.0564; neighbours 6 O at 1.83–1.96 Å
V ×1 at 0.3514 0.3470 0.9526; neighbours 6 O at 1.83–2.01 Å
V ×1 at 0.1459 0.1483 0.5565; neighbours 6 O at 1.97–2.03 Å
Sn ×1 at 0.9782 0.9899 0.0464; neighbours 3 O at 2.26–2.29 Å
Sn ×1 at 0.4892 0.4878 0.5413; neighbours 6 O at 2.26–2.92 Å
P ×1 at 0.5356 0.2531 0.2501; neighbours 4 O at 1.50–1.55 Å
P ×1 at 0.2532 0.9628 0.2466; neighbours 4 O at 1.51–1.55 Å
P ×1 at 0.9621 0.5366 0.2470; neighbours 4 O at 1.50–1.55 Å
P ×1 at 0.0379 0.4674 0.7475; neighbours 4 O at 1.51–1.56 Å
P ×1 at 0.7480 0.0371 0.7471; neighbours 4 O at 1.52–1.56 Å
P ×1 at 0.4680 0.7471 0.7479; neighbours 4 O at 1.50–1.56 Å
O ×1 at 0.5078 0.6942 0.9216; neighbours 1 P at 1.55 Å, 1 V at 1.83 Å
O ×1 at 0.8832 0.4975 0.9206; neighbours 1 P at 1.52 Å, 1 V at 1.91 Å
O ×1 at 0.7027 0.0513 0.2750; neighbours 1 P at 1.55 Å, 1 V at 2.05 Å, 1 Sn at 2.27 Å
O ×1 at 0.6973 0.8846 0.9204; neighbours 1 P at 1.52 Å, 1 V at 1.91 Å
O ×1 at 0.3546 0.2561 0.4054; neighbours 1 P at 1.50 Å, 1 V at 1.98 Å
O ×1 at 0.6050 0.4059 0.2201; neighbours 1 P at 1.51 Å, 1 V at 1.96 Å, 1 Sn at 2.87 Å
O ×1 at 0.0518 0.9738 0.2686; neighbours 1 P at 1.55 Å, 1 V at 2.07 Å, 1 Sn at 2.26 Å
O ×1 at 0.4053 0.7697 0.2173; neighbours 1 P at 1.52 Å, 1 V at 1.94 Å, 1 Sn at 2.88 Å
O ×1 at 0.0258 0.6521 0.5892; neighbours 1 P at 1.53 Å, 1 V at 1.91 Å
O ×1 at 0.7717 0.6090 0.2077; neighbours 1 P at 1.53 Å, 1 V at 1.88 Å, 1 Sn at 2.92 Å
O ×1 at 0.0344 0.3072 0.7139; neighbours 1 P at 1.51 Å, 1 V at 1.97 Å
O ×1 at 0.7301 0.0240 0.5911; neighbours 1 P at 1.52 Å, 1 V at 1.92 Å
O ×1 at 0.2560 0.9812 0.4055; neighbours 1 P at 1.51 Å, 1 V at 1.98 Å
O ×1 at 0.9666 0.7078 0.2708; neighbours 1 P at 1.55 Å, 1 V at 2.04 Å, 1 Sn at 2.29 Å
O ×1 at 0.2394 0.4028 0.7696; neighbours 1 P at 1.56 Å, 1 V at 2.00 Å, 1 Sn at 2.28 Å
O ×1 at 0.9709 0.3612 0.4072; neighbours 1 P at 1.50 Å, 1 V at 2.02 Å
O ×1 at 0.5921 0.2391 0.7693; neighbours 1 P at 1.56 Å, 1 V at 2.01 Å, 1 Sn at 2.26 Å
O ×1 at 0.9470 0.0305 0.7141; neighbours 1 P at 1.52 Å, 1 V at 1.97 Å
O ×1 at 0.3995 0.5892 0.7760; neighbours 1 P at 1.56 Å, 1 V at 2.00 Å, 1 Sn at 2.28 Å
O ×1 at 0.6529 0.7259 0.5935; neighbours 1 P at 1.52 Å, 1 V at 1.96 Å
O ×1 at 0.2922 0.1271 0.0730; neighbours 1 P at 1.55 Å, 1 V at 1.83 Å
O ×1 at 0.3087 0.9439 0.7220; neighbours 1 P at 1.50 Å, 1 V at 2.03 Å
O ×1 at 0.1296 0.5045 0.0775; neighbours 1 P at 1.54 Å, 1 V at 1.85 Å
O ×1 at 0.5098 0.2892 0.0744; neighbours 1 P at 1.55 Å, 1 V at 1.83 Å
Volume 226.2 Å³ per formula unit, formation energy -43.56 eV per formula unit